Relaxed crystal structure (calculated, from a machine-learned potential, ±3 kJ/mol per atom)

### Ba2ZnFe2F14
Space group Pc (No. 7), 38 atoms in the conventional cell
Cell: a = 5.616 Å, b = 9.802 Å, c = 9.278 Å, β = 94.44 °
Ba ×2 at 0.7483 0.0384 0.5055
Ba ×2 at 0.2373 0.5342 0.9985
Zn ×2 at 0.6890 0.6473 0.3004
Fe ×2 at 0.8067 0.3480 0.1919
Fe ×2 at 0.2024 0.1271 0.8068
F ×2 at 0.8951 0.1999 0.8651
F ×2 at 0.6514 0.8101 0.6368
F ×2 at 0.5281 0.4627 0.2473
F ×2 at 0.4933 0.0541 0.7584
F ×2 at 0.1241 0.1941 0.6343
F ×2 at 0.7195 0.5662 0.5006
F ×2 at 0.9671 0.5350 0.2437
F ×2 at 0.8994 0.7054 0.8820
F ×2 at 0.1036 0.3141 0.1258
F ×2 at 0.0254 0.0222 0.2577
F ×2 at 0.5866 0.7138 0.0992
F ×2 at 0.4139 0.2215 0.4184
F ×2 at 0.3562 0.7094 0.3577
F ×2 at 0.2531 0.0607 0.9807
Volume 254.6 Å³ per formula unit, formation energy -5115 kJ/mol